Relaxed crystal structure (computed, machine-learned potential, ±3 kJ/mol per atom)

Cu6Pb9Y20Se42
Space group P1 (No. 1), 77 atoms in the conventional cell
Cell: a = 9.078 Å, b = 14.844 Å, c = 16.126 Å, α = 102.27 °, β = 104.87 °, γ = 102.09 °
Y: neighbours 6 to 7 Se at 2.73–3.17 Å
Cu: neighbours 4 Se at 2.40–2.49 Å
Pb: neighbours 7 to 8 Se at 2.83–3.76 Å
Se: neighbours 2 to 4 Y at 2.73–3.17 Å, 0 to 3 Pb at 2.83–3.76 Å, 0 to 2 Cu at 2.40–2.49 Å
Volume 1970.4 Å³ per formula unit, formation energy −11665 kJ/mol